Crystal structures (calculated, machine-learned potential, ±0.05 eV/atom)

In15SnO24
Space group R-3 (No. 148), 120 atoms in the conventional cell
Cell: a = 14.265 Å, c = 8.769 Å
In ×18; neighbours 6 O at 2.11–2.26 Å
In ×18; neighbours 6 O at 2.12–2.22 Å
In ×9; neighbours 6 O at 2.16–2.19 Å
Sn ×3; neighbours 6 O at 2.08 Å
O ×18; neighbours 1 Sn at 2.08 Å, 3 In at 2.16–2.26 Å
O ×18; neighbours 4 In at 2.12–2.22 Å
O ×18; neighbours 4 In at 2.11–2.20 Å
O ×18; neighbours 4 In at 2.12–2.20 Å
Volume 515.1 Å³ per formula unit, formation energy -1.911 eV/atom

PO4
Space group P2_1/c (No. 14), 20 atoms in the conventional cell
Cell: a = 5.435 Å, b = 5.265 Å, c = 11.496 Å, β = 94.52 °
P ×4; neighbours 4 O at 1.52 Å
O ×4; neighbours 1 P at 1.53 Å
O ×4; neighbours 1 P at 1.53 Å
O ×4; neighbours 1 P at 1.52 Å
O ×4; neighbours 1 P at 1.52 Å
Volume 82.0 Å³ per formula unit, formation energy -0.734 eV/atom

Rb2KMoO3F3
Space group Fmm2 (No. 42), 40 atoms in the conventional cell
Cell: a = 8.666 Å, b = 8.940 Å, c = 9.058 Å
K ×4; neighbours 3 F at 2.46–2.48 Å, 3 O at 2.59–2.66 Å
Rb ×8; neighbours 6 O at 2.98–3.45 Å, 6 F at 3.07–3.21 Å
Mo ×4; neighbours 3 O at 1.74–1.79 Å, 3 F at 2.00–2.19 Å
O ×8; neighbours 1 Mo at 1.79 Å, 1 K at 2.59 Å, 4 Rb at 2.98–3.45 Å
O ×4; neighbours 1 Mo at 1.74 Å, 1 K at 2.66 Å, 4 Rb at 3.15 Å
F ×8; neighbours 1 Mo at 2.00 Å, 1 K at 2.48 Å, 4 Rb at 3.07–3.21 Å
F ×4; neighbours 1 Mo at 2.19 Å, 1 K at 2.46 Å, 4 Rb at 3.11 Å
Volume 175.4 Å³ per formula unit, formation energy -2.541 eV/atom

Sr7B3SiNO13
Space group P3 (No. 143), 50 atoms in the conventional cell
Cell: a = 10.700 Å, c = 6.908 Å
Sr ×3; neighbours 8 O at 2.47–3.38 Å, 1 N at 2.99 Å
Sr ×3; neighbours 9 O at 2.47–3.37 Å
Sr ×1; neighbours 10 O at 2.47–3.01 Å, 1 Si at 2.81 Å
Sr ×3; neighbours 2 N at 2.57–3.06 Å, 8 O at 2.60–3.30 Å
Sr ×3; neighbours 8 O at 2.43–3.09 Å
Sr ×1; neighbours 10 O at 2.42–2.83 Å, 1 Si at 2.86 Å
Si ×1; neighbours 4 O at 1.63 Å, 1 Sr at 2.81 Å
Si ×1; neighbours 4 O at 1.63 Å, 1 Sr at 2.86 Å
B ×3; neighbours 3 O at 1.36–1.39 Å
B ×3; neighbours 3 O at 1.37 Å
N ×1; neighbours 1 N at 1.29 Å, 6 Sr at 2.99–3.06 Å
N ×1; neighbours 1 N at 1.29 Å, 3 Sr at 2.57 Å
O ×3; neighbours 1 B at 1.36 Å, 5 Sr at 2.47–3.37 Å
O ×3; neighbours 1 B at 1.38 Å, 5 Sr at 2.44–3.38 Å
O ×3; neighbours 1 B at 1.39 Å, 5 Sr at 2.46–3.04 Å
O ×3; neighbours 1 Si at 1.63 Å, 4 Sr at 2.51–2.69 Å
O ×1; neighbours 1 Si at 1.63 Å, 4 Sr at 2.47–2.67 Å
O ×3; neighbours 1 B at 1.38 Å, 4 Sr at 2.57–3.09 Å
O ×3; neighbours 1 B at 1.39 Å, 5 Sr at 2.51–2.89 Å
O ×3; neighbours 1 B at 1.37 Å, 5 Sr at 2.43–3.30 Å
O ×3; neighbours 1 Si at 1.63 Å, 4 Sr at 2.52–2.75 Å
O ×1; neighbours 1 Si at 1.63 Å, 4 Sr at 2.42–2.71 Å
Volume 342.4 Å³ per formula unit, formation energy -3.071 eV/atom

YIr2Si2
Space group P4/nmm (No. 129), 10 atoms in the conventional cell
Cell: a = 4.091 Å, c = 9.763 Å
Y ×2; neighbours 9 Ir at 3.11–3.65 Å, 8 Si at 3.13–3.15 Å, 4 Y at 4.09 Å
Si ×2; neighbours 4 Ir at 2.40 Å, 4 Y at 3.15 Å
Si ×2; neighbours 5 Ir at 2.35–2.41 Å, 4 Y at 3.13 Å
Ir ×2; neighbours 5 Si at 2.35–2.40 Å, 5 Y at 3.11–3.65 Å
Ir ×2; neighbours 4 Si at 2.41 Å, 4 Ir at 2.89 Å, 4 Y at 3.22 Å
Volume 81.7 Å³ per formula unit, formation energy -1.046 eV/atom

Mg14TiFe
Space group P-6m2 (No. 187), 16 atoms in the conventional cell
Cell: a = 6.277 Å, c = 9.941 Å
Mg ×3; neighbours 10 Mg at 3.07–3.16 Å, 2 Fe at 3.14 Å
Mg ×3; neighbours 10 Mg at 3.05–3.20 Å, 2 Ti at 3.14 Å
Mg ×6; neighbours 1 Fe at 3.00 Å, 10 Mg at 3.01–3.27 Å, 1 Ti at 3.07 Å
Mg ×2; neighbours 12 Mg at 3.05–3.14 Å
Ti ×1; neighbours 12 Mg at 3.07–3.14 Å
Fe ×1; neighbours 12 Mg at 3.00–3.14 Å
Volume 339.2 Å³ per formula unit, formation energy 0.116 eV/atom

---

Crystal structures (±0.05 eV per atom)

### Na2NiCPO7
Space group P1 (No. 1), 48 atoms in the conventional cell
Cell: a = 8.154 Å, b = 8.156 Å, c = 9.962 Å, α = 108.25 °, β = 106.73 °, γ = 103.41 °
Na ×1 at 0.0086 0.4979 0.2644
Na ×1 at 0.2442 0.2456 0.2373
Na ×1 at 0.4849 0.9964 0.7322
Na ×1 at 0.2403 0.2349 0.7468
Na ×1 at 0.6642 0.4865 0.9454
Na ×1 at 0.5232 0.9562 0.2472
Na ×1 at 0.7762 0.7613 0.7446
Na ×1 at 0.0109 0.5321 0.7641
Ni ×1 at 0.1909 0.9380 0.3452
Ni ×1 at 0.3043 0.5621 0.6529
Ni ×1 at 0.6872 0.4340 0.3512
Ni ×1 at 0.8132 0.0681 0.6488
P ×1 at 0.0557 0.8153 0.5754
P ×1 at 0.5554 0.2985 0.5738
P ×1 at 0.4376 0.6757 0.4175
P ×1 at 0.9486 0.2046 0.4277
C ×1 at 0.0128 0.7732 0.0844
C ×1 at 0.4888 0.7289 0.9131
C ×1 at 0.5284 0.2599 0.0730
C ×1 at 0.9675 0.2316 0.9232
O ×1 at 0.0311 0.2962 0.0645
O ×1 at 0.0442 0.1096 0.3362
O ×1 at 0.4164 0.1490 0.4185
O ×1 at 0.2964 0.5578 0.4607
O ×1 at 0.1968 0.9420 0.5379
O ×1 at 0.0887 0.3546 0.5853
O ×1 at 0.1620 0.7411 0.6810
O ×1 at 0.4686 0.3995 0.6738
O ×1 at 0.6639 0.2181 0.6734
O ×1 at 0.0260 0.2985 0.8382
O ×1 at 0.5206 0.7645 0.8017
O ×1 at 0.3340 0.5885 0.8539
O ×1 at 0.8225 0.0779 0.8407
O ×1 at 0.4674 0.2114 0.9300
O ×1 at 0.5909 0.8035 0.0480
O ×1 at 0.1655 0.9130 0.1452
O ×1 at 0.6717 0.4142 0.1568
O ×1 at 0.4674 0.1812 0.1484
O ×1 at 0.9728 0.7329 0.1889
O ×1 at 0.3341 0.7557 0.3163
O ×1 at 0.5008 0.5371 0.3192
O ×1 at 0.8401 0.2887 0.3324
O ×1 at 0.9046 0.6664 0.4304
O ×1 at 0.8127 0.0713 0.4614
O ×1 at 0.6921 0.4402 0.5458
O ×1 at 0.5933 0.8255 0.5627
O ×1 at 0.9848 0.9433 0.6764
O ×1 at 0.9186 0.6890 0.9444
Volume 140.9 Å³ per formula unit, formation energy -23.26 eV per formula unit

---

### YH6C2NSO9
Space group P2_1/c (No. 14), 80 atoms in the conventional cell
Cell: a = 6.533 Å, b = 8.490 Å, c = 14.652 Å, β = 112.93 °
Y ×4 at 0.3322 0.7589 0.0877
H ×4 at 0.2801 0.5299 0.9261
H ×4 at 0.0442 0.5321 0.9266
H ×4 at 0.9221 0.6920 0.3341
H ×4 at 0.1137 0.7516 0.2887
H ×4 at 0.9441 0.6046 0.2373
H ×4 at 0.1434 0.5794 0.3491
C ×4 at 0.5850 0.4657 0.2208
C ×4 at 0.3637 0.4713 0.2330
S ×4 at 0.2640 0.1666 0.0245
N ×4 at 0.0322 0.6580 0.3031
O ×4 at 0.2546 0.9949 0.0048
O ×4 at 0.3104 0.1948 0.1292
O ×4 at 0.4397 0.2390 0.9995
O ×4 at 0.0490 0.2365 0.9616
O ×4 at 0.6031 0.5547 0.1556
O ×4 at 0.7313 0.3755 0.2764
O ×4 at 0.2158 0.5547 0.1711
O ×4 at 0.3489 0.3948 0.3029
O ×4 at 0.1863 0.5860 0.9532
Volume 187.1 Å³ per formula unit, formation energy -31.03 eV per formula unit